## Ba3SrMgNb2O9 polymorphs (computed, ±10 kJ/mol)

A) C2/m, 248.3 Å³ per formula unit, energy above the lowest 175.0 kJ/mol; a = 10.181 Å, b = 6.173 Å, c = 7.939 Å, β = 95.6 °
   Ba: 9 to 12 O at 2.59–3.13 Å
   Sr: 6 O at 2.34–2.69 Å
   Mg: 4 O at 2.01 Å
   Nb: 6 O at 1.88–2.18 Å
   O: 1 to 2 Nb at 1.88–2.18 Å, 0 to 1 Sr at 2.34–2.69 Å, 3 to 4 Ba at 2.59–3.13 Å, 0 to 1 Mg at 2.01 Å
B) P3m1, 284.1 Å³ per formula unit, energy above the lowest 92.9 kJ/mol; a = 5.822 Å, c = 9.680 Å
   Ba: 9 to 12 O at 2.75–3.01 Å
   Sr: 3 O at 2.41 Å
   Mg: 3 O at 2.11 Å
   Nb: 6 O at 1.88–2.17 Å
   O: 1 to 2 Nb at 1.88–2.17 Å, 0 to 1 Mg at 2.11 Å, 3 to 4 Ba at 2.75–3.01 Å, 0 to 1 Sr at 2.41 Å
C) P1, 277.6 Å³ per formula unit, energy above the lowest 77.9 kJ/mol; a = 5.756 Å, b = 6.753 Å, c = 7.966 Å, α = 102.9 °, β = 90.8 °, γ = 112.3 °
   Ba: 7 to 8 O at 2.52–3.40 Å
   Sr: 5 O at 2.38–2.66 Å
   Mg: 5 O at 1.98–2.05 Å
   Nb: 4 to 6 O at 1.84–2.59 Å
   O: 1 to 2 Nb at 1.84–2.59 Å, 0 to 1 Sr at 2.38–2.66 Å, 1 to 4 Ba at 2.52–3.40 Å, 0 to 1 Mg at 1.98–2.05 Å
D) R3m, 277.9 Å³ per formula unit, energy above the lowest 0.0 kJ/mol; a = 5.785 Å, c = 28.768 Å
   Ba: 9 to 12 O at 2.76–2.92 Å
   Sr: 3 O at 2.43 Å
   Mg: 3 O at 1.99 Å
   Nb: 6 O at 1.88–2.16 Å
   O: 1 to 2 Nb at 1.88–2.16 Å, 0 to 1 Mg at 1.99 Å, 3 to 4 Ba at 2.76–2.92 Å, 0 to 1 Sr at 2.43 Å